Crystal structure (calculated, ±0.7 kcal/mol per atom)

Li3V3P8O29
Space group P1 (No. 1), 86 atoms in the conventional cell
Cell: a = 9.495 Å, b = 9.516 Å, c = 13.939 Å, α = 83.56 °, β = 84.67 °, γ = 60.78 °
Li: neighbours 4 O at 1.79–2.16 Å
V: neighbours 6 O at 1.74–2.05 Å
P: neighbours 4 O at 1.45–1.62 Å
O: neighbours 1 to 2 P at 1.45–1.62 Å, 0 to 2 Li at 1.79–2.16 Å, 0 to 1 V at 1.74–2.05 Å
Volume 545.6 Å³ per formula unit, formation energy -2331 kcal/mol